## Relaxed crystal structures (computed, ±3 kJ/mol per atom)

ZnCr2O4
Space group Imma (No. 74), 28 atoms in the conventional cell
Cell: a = 5.853 Å, b = 6.667 Å, c = 6.963 Å
Zn ×4 at 0.5000 0.0000 0.5000
Cr ×4 at 0.5000 0.7500 0.7942
Cr ×4 at 0.7500 0.2500 0.7500
O ×8 at 0.2738 0.7500 0.5487
O ×8 at 0.0000 0.4481 0.7271
Volume 67.9 Å³ per formula unit, formation energy −1375 kJ/mol

Tb5Se2Cl3O10
Space group C2/m (No. 12), 40 atoms in the conventional cell
Cell: a = 12.194 Å, b = 5.425 Å, c = 9.726 Å, β = 90.12 °
Tb ×4 at 0.2116 0.0000 0.6061
Tb ×4 at 0.3998 0.5000 0.7377
Tb ×2 at 0.5000 0.0000 0.5000
Se ×4 at 0.4093 0.0000 0.1821
Cl ×4 at 0.1644 0.5000 0.1482
Cl ×2 at 0.5000 0.5000 0.0000
O ×8 at 0.1444 0.7541 0.4403
O ×8 at 0.0556 0.2627 0.7073
O ×4 at 0.2238 0.5000 0.7862
Volume 321.7 Å³ per formula unit, formation energy −5556 kJ/mol